## Solid-state reactions, energies at 0 K (computed, machine-learned potential)

BeI2 + ZnF2 ⟶ BeF2 + ZnI2   -2.79 ± 0.04 eV
6 AgCl + Al2Te3 ⟶ 3 Ag2Te + 2 AlCl3   -5.00 ± 0.5 eV
Cs2S + MgTe ⟶ Cs2Te + MgS   -1.27 ± 0.15 eV


3 Rb2Te + 2 LaI3 -> 6 RbI + La2Te3   -518 ± 50 kJ/mol
3 BeI2 + Zn3N2 -> Be3N2 + 3 ZnI2   -599 ± 50 kJ/mol
Zr3N4 + 3 HfBr4 -> 3 ZrBr4 + Hf3N4   -19 ± 70 kJ/mol
3 ZnTe + La2Se3 -> 3 ZnSe + La2Te3   46 ± 30 kJ/mol
6 NaF + Lu2Se3 -> 3 Na2Se + 2 LuF3   13 ± 50 kJ/mol
NaI + AgBr -> NaBr + AgI   -34 ± 3 kJ/mol
2 Na2S + ZrI4 -> 4 NaI + ZrS2   -422 ± 20 kJ/mol
Na2S + 2 RbF -> 2 NaF + Rb2S   -17 ± 15 kJ/mol


6 NaBr + Cd3N2 ⟶ 2 Na3N + 3 CdBr2   1144 ± 60 kJ/mol
Na2S + MgSe ⟶ Na2Se + MgS   -39 ± 14 kJ/mol
2 Na2Te + HfS2 ⟶ 2 Na2S + HfTe2   128 ± 30 kJ/mol


Li3N + LuCl3 → 3 LiCl + LuN   -118 ± 6 kcal/mol
2 Ga2Te3 + 3 HfSe2 → 2 Ga2Se3 + 3 HfTe2   36 ± 13 kcal/mol
Rb2O + SrI2 → 2 RbI + SrO   -88 ± 2 kcal/mol
BeI2 + CdCl2 → BeCl2 + CdI2   -24 ± 1 kcal/mol
3 BeSe + Nd2O3 → 3 BeO + Nd2Se3   -115 ± 8 kcal/mol
ZrTe2 + HfSe2 → ZrSe2 + HfTe2   4 ± 4 kcal/mol
3 CaO + 2 LaBr3 → 3 CaBr2 + La2O3   -31 ± 5 kcal/mol
6 KF + Ga2S3 → 3 K2S + 2 GaF3   112 ± 9 kcal/mol
3 RbCl + LuBr3 → 3 RbBr + LuCl3   -10 ± 1.7 kcal/mol
SrF2 + BaCl2 → SrCl2 + BaF2   11 ± 1 kcal/mol